Relaxed crystal structure (computed, machine-learned potential, ±0.03 eV per atom)

### KPF6
Space group R-3 (No. 148), 24 atoms in the conventional cell
Cell: a = 7.088 Å, c = 6.984 Å
K ×3 at 0.6667 0.3333 0.8333; neighbours 12 F at 2.82–2.87 Å
P ×3 at 0.3333 0.6667 0.6667; neighbours 6 F at 1.60 Å
F ×18 at 0.4089 0.8766 0.8002; neighbours 1 P at 1.60 Å, 2 K at 2.82–2.87 Å
Volume 101.3 Å³ per formula unit, formation energy −24.27 eV per formula unit
Same arrangement of atoms: KAsF6